# Relaxed crystal structure (calculated, ±0.03 eV/atom)

### Na3SmBr6
Space group P1 (No. 1), 50 atoms in the conventional cell
Cell: a = 7.322 Å, b = 7.854 Å, c = 30.296 Å, α = 85.43 °, β = 89.99 °, γ = 62.25 °
Na ×1; neighbours 6 Br at 2.88–3.03 Å
Na ×1; neighbours 6 Br at 2.89–3.04 Å
Na ×1; neighbours 6 Br at 2.88–3.01 Å
Na ×1; neighbours 6 Br at 2.89–3.04 Å
Na ×1; neighbours 6 Br at 2.90–3.05 Å
Na ×1; neighbours 6 Br at 2.88–3.01 Å
Na ×1; neighbours 6 Br at 2.89–3.04 Å
Na ×1; neighbours 6 Br at 2.89–3.05 Å
Na ×1; neighbours 6 Br at 2.89–3.07 Å
Na ×1; neighbours 6 Br at 2.82–3.27 Å
Na ×1; neighbours 6 Br at 2.87–3.06 Å
Na ×1; neighbours 6 Br at 2.89–3.06 Å
Na ×1; neighbours 6 Br at 2.88–3.02 Å
Na ×1; neighbours 6 Br at 2.86–3.15 Å
Na ×1; neighbours 6 Br at 2.85–3.12 Å
Sm ×1; neighbours 6 Br at 2.79–2.88 Å
Sm ×1; neighbours 6 Br at 2.83–2.86 Å
Sm ×1; neighbours 6 Br at 2.83–2.86 Å
Sm ×1; neighbours 6 Br at 2.83–2.86 Å
Sm ×1; neighbours 6 Br at 2.81–2.89 Å
Br ×1; neighbours 1 Sm at 2.83 Å, 3 Na at 2.90–3.04 Å
Br ×1; neighbours 1 Sm at 2.84 Å, 3 Na at 2.90–3.01 Å
Br ×1; neighbours 1 Sm at 2.84 Å, 3 Na at 2.90–3.02 Å
Br ×1; neighbours 1 Sm at 2.85 Å, 3 Na at 2.90–3.04 Å
Br ×1; neighbours 1 Sm at 2.86 Å, 3 Na at 2.88–3.04 Å
Br ×1; neighbours 1 Sm at 2.83 Å, 3 Na at 2.90–3.04 Å
Br ×1; neighbours 3 Na at 2.88–3.00 Å, 1 Sm at 2.88 Å
Br ×1; neighbours 1 Sm at 2.84 Å, 3 Na at 2.91–3.01 Å
Br ×1; neighbours 1 Sm at 2.84 Å, 3 Na at 2.89–3.02 Å
Br ×1; neighbours 1 Sm at 2.85 Å, 3 Na at 2.90–3.04 Å
Br ×1; neighbours 1 Sm at 2.86 Å, 3 Na at 2.88–3.04 Å
Br ×1; neighbours 1 Sm at 2.83 Å, 3 Na at 2.90–3.04 Å
Br ×1; neighbours 1 Sm at 2.86 Å, 3 Na at 2.88–3.05 Å
Br ×1; neighbours 1 Sm at 2.84 Å, 3 Na at 2.91–3.02 Å
Br ×1; neighbours 1 Sm at 2.84 Å, 3 Na at 2.89–3.02 Å
Br ×1; neighbours 1 Sm at 2.85 Å, 3 Na at 2.90–3.04 Å
Br ×1; neighbours 1 Sm at 2.86 Å, 3 Na at 2.90–3.04 Å
Br ×1; neighbours 1 Sm at 2.89 Å, 4 Na at 2.93–3.27 Å
Br ×1; neighbours 1 Sm at 2.86 Å, 3 Na at 2.89–3.05 Å
Br ×1; neighbours 1 Sm at 2.84 Å, 3 Na at 2.92–3.00 Å
Br ×1; neighbours 1 Sm at 2.84 Å, 3 Na at 2.88–3.02 Å
Br ×1; neighbours 1 Sm at 2.86 Å, 3 Na at 2.89–3.03 Å
Br ×1; neighbours 1 Sm at 2.85 Å, 3 Na at 2.86–3.15 Å
Br ×1; neighbours 1 Sm at 2.79 Å, 2 Na at 2.85–2.88 Å
Br ×1; neighbours 1 Sm at 2.86 Å, 3 Na at 2.87–3.06 Å
Br ×1; neighbours 1 Sm at 2.82 Å, 3 Na at 2.86–3.08 Å
Br ×1; neighbours 1 Sm at 2.81 Å, 3 Na at 2.94–3.05 Å
Br ×1; neighbours 3 Na at 2.82–3.12 Å, 1 Sm at 2.86 Å
Br ×1; neighbours 1 Sm at 2.86 Å, 3 Na at 2.90–3.01 Å
Br ×1; neighbours 1 Sm at 2.81 Å, 3 Na at 2.87–3.05 Å
Volume 307.1 Å³ per formula unit, formation energy -1.943 eV/atom